## Relaxed crystal structures (calculated, machine-learned potential, ±3 kJ/mol per atom)

Cs2HgSn3Se8
Space group P2_12_12_1 (No. 19), 56 atoms in the conventional cell
Cell: a = 7.894 Å, b = 12.524 Å, c = 18.389 Å
Cs ×4 at 0.2478 0.6195 0.5488; neighbours 9 Se at 3.65–4.08 Å
Cs ×4 at 0.7415 0.8143 0.8422; neighbours 11 Se at 3.60–4.46 Å
Sn ×4 at 0.2616 0.0578 0.8230; neighbours 4 Se at 2.47–2.57 Å
Sn ×4 at 0.2342 0.9243 0.9844; neighbours 4 Se at 2.48–2.55 Å
Sn ×4 at 0.0078 0.9794 0.6535; neighbours 4 Se at 2.47–2.58 Å
Hg ×4 at 0.4849 0.5032 0.8465; neighbours 4 Se at 2.63–2.66 Å
Se ×4 at 0.4719 0.6272 0.7292; neighbours 1 Sn at 2.47 Å, 1 Hg at 2.66 Å, 3 Cs at 3.76–4.46 Å
Se ×4 at 0.4645 0.6346 0.9595; neighbours 1 Sn at 2.48 Å, 1 Hg at 2.66 Å, 3 Cs at 3.81–4.10 Å
Se ×4 at 0.2635 0.8657 0.6587; neighbours 1 Sn at 2.47 Å, 1 Hg at 2.63 Å, 1 Cs at 3.69 Å
Se ×4 at 0.2591 0.6416 0.3511; neighbours 1 Sn at 2.48 Å, 1 Hg at 2.65 Å, 2 Cs at 3.60–3.65 Å
Se ×4 at 0.2593 0.8580 0.8536; neighbours 2 Sn at 2.55 Å, 2 Cs at 3.85–4.13 Å
Se ×4 at 0.2354 0.1235 0.9549; neighbours 2 Sn at 2.55 Å, 3 Cs at 3.65–4.08 Å
Se ×4 at 0.0149 0.6088 0.7378; neighbours 2 Sn at 2.53–2.58 Å, 3 Cs at 3.87–4.41 Å
Se ×4 at 0.0092 0.6181 0.9497; neighbours 2 Sn at 2.54–2.58 Å, 3 Cs at 3.80–4.33 Å
Volume 454.5 Å³ per formula unit, formation energy -988 kJ/mol

CsHgYSe3
Space group Cmcm (No. 63), 24 atoms in the conventional cell
Cell: a = 4.204 Å, b = 15.755 Å, c = 10.967 Å
Cs ×4 at 0.0000 0.2553 0.2500; neighbours 8 Se at 3.57–3.75 Å
Y ×4 at 0.0000 0.0000 0.0000; neighbours 6 Se at 2.89–2.91 Å
Hg ×4 at 0.5000 0.0466 0.2500; neighbours 4 Se at 2.58–2.70 Å
Se ×4 at 0.5000 0.4386 0.2500; neighbours 2 Hg at 2.70 Å, 2 Y at 2.91 Å, 2 Cs at 3.57 Å
Se ×8 at 0.0000 0.3778 0.5412; neighbours 1 Hg at 2.58 Å, 2 Y at 2.89 Å, 3 Cs at 3.73–3.75 Å
Volume 181.6 Å³ per formula unit, formation energy -858 kJ/mol

Cs2HgTe
Space group Fm-3m (No. 225), 16 atoms in the conventional cell
Cell: a = 8.809 Å
Cs ×8 at 0.7500 0.2500 0.7500; neighbours 4 Te at 3.81 Å, 4 Hg at 3.81 Å, 6 Cs at 4.40 Å
Hg ×4 at 0.5000 0.5000 0.5000; neighbours 8 Cs at 3.81 Å
Te ×4 at 0.5000 0.5000 0.0000; neighbours 8 Cs at 3.81 Å
Volume 170.9 Å³ per formula unit, formation energy -349 kJ/mol

## Relaxed crystal structures (±0.05 eV per atom)

### CsHo
Space group P-6m2 (No. 187), 2 atoms in the conventional cell
Cell: a = 3.762 Å, c = 7.321 Å
Cs ×1 at 0.3333 0.6667 0.0000; neighbours 6 Cs at 3.76 Å, 6 Ho at 4.26 Å
Ho ×1 at 0.0000 0.0000 0.5000; neighbours 6 Ho at 3.76 Å, 6 Cs at 4.26 Å
Volume 89.7 Å³ per formula unit, formation energy 1.42 eV per formula unit
Same arrangement of atoms: CsY

### CsHoMnSe3
Space group Cmcm (No. 63), 24 atoms in the conventional cell
Cell: a = 4.196 Å, b = 15.696 Å, c = 10.956 Å
Cs ×4 at 0.5000 0.2405 0.7500; neighbours 8 Se at 3.59–3.82 Å
Ho ×4 at 0.0000 0.0000 0.5000; neighbours 6 Se at 2.86 Å
Mn ×4 at 0.0000 0.4598 0.7500; neighbours 4 Se at 2.50–2.57 Å
Se ×8 at 0.0000 0.3812 0.5517; neighbours 1 Mn at 2.50 Å, 2 Ho at 2.86 Å, 3 Cs at 3.74–3.82 Å
Se ×4 at 0.0000 0.0548 0.7500; neighbours 2 Mn at 2.57 Å, 2 Ho at 2.87 Å, 2 Cs at 3.59 Å
Volume 180.4 Å³ per formula unit, formation energy -10.19 eV per formula unit